LiVCPO7 polymorphs (calculated, ±7 kJ/mol)

a) P2_1, 132.5 Å³ per formula unit, relative energy 10.3 kJ/mol; a = 5.169 Å, b = 6.151 Å, c = 8.348 Å, β = 93.5 °
   Li: 4 O at 1.90–2.14 Å
   V: 6 O at 1.76–1.97 Å, 1 C at 2.36 Å
   P: 4 O at 1.51–1.57 Å
   C: 3 O at 1.21–1.33 Å, 1 V at 2.36 Å
   O: 0 to 1 P at 1.51–1.57 Å, 0 to 1 V at 1.76–1.97 Å, 0 to 1 C at 1.21–1.33 Å, 0 to 1 Li at 1.90–2.14 Å

b) P2_1/m, 130.2 Å³ per formula unit, relative energy 0.0 kJ/mol; a = 5.046 Å, b = 6.277 Å, c = 8.253 Å, β = 95.1 °
   Li: 4 O at 1.92–2.08 Å
   V: 6 O at 1.81–2.01 Å, 1 C at 2.40 Å
   P: 4 O at 1.51–1.54 Å
   C: 3 O at 1.22–1.32 Å, 1 V at 2.40 Å
   O: 0 to 1 C at 1.22–1.32 Å, 0 to 1 Li at 1.92–2.08 Å, 0 to 1 V at 1.81–2.01 Å, 0 to 1 P at 1.51–1.54 Å


LiVF4 polymorphs (±0.9 kcal/mol)

A) P2_1/c, 63.9 Å³ per formula unit, relative energy 0.0 kcal/mol
   Li: 6 F at 1.94–2.14 Å
   V: 6 F at 1.86–2.01 Å
   F: 1 V at 1.86 Å, 2 Li at 1.95–2.01 Å
   F: 1 V at 1.86 Å, 2 Li at 1.94–1.97 Å
   F: 2 V at 1.96–2.01 Å, 1 Li at 2.11 Å
   F: 2 V at 1.95–1.99 Å, 1 Li at 2.14 Å
B) P2_1/c, 68.3 Å³ per formula unit, relative energy 6.8 kcal/mol
   Li: 4 F at 1.90–2.18 Å
   V: 6 F at 1.87–1.98 Å
   F: 1 V at 1.87 Å, 2 Li at 1.90–1.96 Å
   F: 1 V at 1.89 Å, 2 Li at 1.91–2.18 Å
   F: 2 V at 1.96–1.98 Å
   F: 2 V at 1.95 Å
C) C2/c, 66.4 Å³ per formula unit, relative energy 11.0 kcal/mol
   Li: 4 F at 1.91–2.02 Å
   V: 6 F at 1.84–2.01 Å
   F: 1 Li at 1.91 Å, 2 V at 1.99–2.01 Å
   F: 1 V at 1.84 Å, 1 Li at 2.02 Å
D) Pnma, 75.2 Å³ per formula unit, relative energy 8.8 kcal/mol
   Li: 5 F at 1.84–2.16 Å
   Li: 4 F at 1.79–1.97 Å
   V: 6 F at 1.82–2.05 Å
   F: 2 V at 1.98 Å, 1 Li at 2.16 Å
   F: 2 Li at 1.97–2.08 Å, 2 V at 2.05 Å
   F: 1 Li at 1.79 Å, 1 V at 1.82 Å
   F: 1 Li at 1.97 Å, 2 V at 2.02 Å
   F: 1 V at 1.82 Å, 1 Li at 1.84 Å


LiVF5 polymorphs (±1.1 kcal/mol)

a) P-1, 88.7 Å³ per formula unit, energy above the lowest 5.3 kcal/mol; a = 5.421 Å, b = 6.740 Å, c = 9.870 Å, α = 89.9 °, β = 89.9 °, γ = 79.9 °
   Li: 4 F at 1.82–1.95 Å
   V: 6 F at 1.70–2.03 Å
   F: 1 to 2 V at 1.70–2.03 Å, 0 to 1 Li at 1.82–1.95 Å

b) Pnma, 85.2 Å³ per formula unit, energy above the lowest 2.6 kcal/mol; a = 7.387 Å, b = 7.319 Å, c = 6.302 Å
   Li: 4 F at 1.87–1.92 Å
   V: 6 F at 1.76–1.92 Å
   F: 1 to 2 V at 1.76–1.92 Å, 0 to 1 Li at 1.87–1.92 Å

c) C2/c, 76.8 Å³ per formula unit, energy above the lowest 11.4 kcal/mol; a = 7.856 Å, b = 6.576 Å, c = 6.348 Å, β = 110.5 °
   Li: 6 F at 1.90–2.27 Å
   V: 7 F at 1.80–2.06 Å
   F: 1 to 2 V at 1.80–2.06 Å, 1 to 2 Li at 1.90–2.27 Å

d) Pnma, 82.0 Å³ per formula unit, energy above the lowest 0.0 kcal/mol; a = 5.851 Å, b = 7.488 Å, c = 7.484 Å
   Li: 5 F at 1.86–2.01 Å
   V: 6 F at 1.76–2.00 Å
   F: 1 to 2 V at 1.76–2.00 Å, 0 to 2 Li at 1.86–2.01 Å